## Crystal structures of RbMg14BO15 (calculated, machine-learned potential, ±7 meV/atom)

A) P1, 315.7 Å³ per formula unit, relative energy 32 meV/atom; a = 4.295 Å, b = 8.528 Å, c = 8.620 Å, α = 90.7 °, β = 90.4 °, γ = 90.1 °
   Rb: 9 O at 2.33–3.48 Å
   Mg: 4 to 6 O at 1.90–2.56 Å
   B: 4 O at 1.46–1.62 Å
   O: 3 to 6 Mg at 1.90–2.56 Å, 0 to 2 Rb at 2.33–3.48 Å, 0 to 1 B at 1.46–1.62 Å

B) P1, 348.6 Å³ per formula unit, relative energy 92 meV/atom; a = 4.082 Å, b = 8.274 Å, c = 10.331 Å, α = 92.5 °, β = 90.5 °, γ = 90.5 °
   Rb: 8 O at 2.52–3.65 Å
   Mg: 3 to 6 O at 1.91–2.53 Å
   B: 3 O at 1.43–1.62 Å
   O: 3 to 6 Mg at 1.91–2.53 Å, 0 to 2 Rb at 2.52–3.65 Å, 0 to 1 B at 1.43–1.62 Å

C) Pm, 380.9 Å³ per formula unit, relative energy 0 meV/atom; a = 4.180 Å, b = 8.037 Å, c = 11.339 Å, β = 90.7 °
   Rb: 5 O at 2.67–3.19 Å
   Mg: 4 to 6 O at 2.00–2.35 Å
   B: 3 O at 1.38–1.42 Å
   O: 3 to 6 Mg at 2.00–2.35 Å, 0 to 2 Rb at 2.67–3.19 Å, 0 to 1 B at 1.38–1.42 Å

D) Pm, 316.4 Å³ per formula unit, relative energy 124 meV/atom; a = 4.308 Å, b = 8.763 Å, c = 8.383 Å, β = 90.7 °
   Rb: 9 O at 2.26–3.44 Å
   Mg: 4 to 6 O at 1.93–2.35 Å
   B: 2 O at 1.39–1.41 Å
   O: 4 to 6 Mg at 1.93–2.35 Å, 0 to 2 Rb at 2.26–3.44 Å, 0 to 1 B at 1.39–1.41 Å

* * *

## Crystal structures of RbMg14BO16

1) Pm, 315.1 Å³ per formula unit, relative energy 7 meV/atom
   Rb: 10 O at 2.29–3.40 Å
   Mg: 5 to 6 O at 1.88–2.55 Å
   B: 3 O at 1.38–1.40 Å
   O: 3 to 6 Mg at 1.88–2.55 Å, 0 to 2 Rb at 2.29–3.40 Å, 0 to 1 B at 1.38–1.40 Å
2) P1, 350.7 Å³ per formula unit, relative energy 0 meV/atom
   Rb: 10 O at 2.59–3.74 Å
   Mg: 5 to 6 O at 1.89–2.36 Å
   B: 3 O at 1.36–1.39 Å
   O: 3 to 6 Mg at 1.89–2.36 Å, 0 to 2 Rb at 2.59–3.74 Å, 0 to 1 B at 1.36–1.39 Å